Relaxed crystal structures (computed, ±1.2 kcal/mol per atom)

Na3Ta
Space group I4/mmm (No. 139), 8 atoms in the conventional cell
Cell: a = 4.684 Å, c = 10.292 Å
Na ×4 at 0.5000 0.0000 0.7500; neighbours 8 Na at 3.31–3.48 Å, 4 Ta at 3.48 Å
Na ×2 at 0.5000 0.5000 0.0000; neighbours 4 Ta at 3.31 Å, 8 Na at 3.48 Å
Ta ×2 at 0.5000 0.5000 0.5000; neighbours 12 Na at 3.31–3.48 Å
Volume 112.9 Å³ per formula unit, formation energy 118 kcal/mol
Same arrangement of atoms: RbBa3, Cd3As, VTl3, KSm3

---

SbSI2
Space group P1 (No. 1), 8 atoms in the conventional cell
Cell: a = 5.677 Å, b = 6.193 Å, c = 9.581 Å, α = 81.65 °, β = 88.90 °, γ = 81.78 °
Sb ×1 at 0.6390 0.7775 0.6222; neighbours 2 S at 2.43–2.46 Å, 1 I at 2.77 Å
Sb ×1 at 0.1338 0.7256 0.8925; neighbours 2 S at 2.42–2.46 Å, 1 I at 2.77 Å
S ×1 at 0.2043 0.7921 0.6408; neighbours 2 Sb at 2.42–2.46 Å
S ×1 at 0.6985 0.8035 0.8695; neighbours 2 Sb at 2.43–2.46 Å
I ×1 at 0.1932 0.2696 0.9276; neighbours 1 Sb at 2.77 Å
I ×1 at 0.6215 0.2179 0.5123; neighbours 1 Sb at 2.77 Å
I ×1 at 0.4334 0.7808 0.2546; neighbours 2 I at 2.71–3.26 Å
I ×1 at 0.0067 0.6328 0.2806; neighbours 2 I at 2.71–3.26 Å
Volume 164.9 Å³ per formula unit, formation energy -13 kcal/mol


Relaxed crystal structures (±0.05 eV per atom)

Ca3Ga4O9
Space group Cmm2 (No. 35), 96 atoms in the conventional cell
Cell: a = 14.315 Å, b = 16.750 Å, c = 5.298 Å
Ca ×2 at 0.5000 0.0000 0.0040
Ca ×4 at 0.0000 0.0980 0.9101
Ca ×8 at 0.8706 0.2904 0.9653
Ca ×4 at 0.2601 0.0000 0.9525
Ga ×8 at 0.6089 0.9061 0.4896
Ga ×8 at 0.7995 0.1654 0.4396
Ga ×4 at 0.1121 0.0000 0.3920
Ga ×4 at 0.0000 0.2377 0.4728
O ×4 at 0.7500 0.7500 0.2437
O ×8 at 0.8305 0.9147 0.2268
O ×4 at 0.0000 0.7717 0.1359
O ×8 at 0.3865 0.0898 0.1540
O ×2 at 0.0000 0.0000 0.2250
O ×8 at 0.7069 0.8606 0.6626
O ×4 at 0.0000 0.6541 0.5993
O ×8 at 0.8992 0.8043 0.6398
O ×4 at 0.1089 0.0000 0.7314
O ×4 at 0.3981 0.0000 0.6611
Volume 211.7 Å³ per formula unit, formation energy −43.42 eV per formula unit

Ba2La4Mn5SnO18
Space group P1 (No. 1), 30 atoms in the conventional cell
Cell: a = 5.520 Å, b = 5.522 Å, c = 12.570 Å, α = 102.61 °, β = 102.22 °, γ = 90.38 °
Ba ×1 at 0.5834 0.0897 0.1738
Ba ×1 at 0.9105 0.4167 0.8267
La ×1 at 0.7504 0.2485 0.4997
La ×1 at 0.0809 0.5934 0.1785
La ×1 at 0.4022 0.9172 0.8165
La ×1 at 0.2563 0.7434 0.4997
Mn ×1 at 0.3324 0.3316 0.6621
Mn ×1 at 0.6690 0.6686 0.3380
Mn ×1 at 0.1704 0.1712 0.3399
Mn ×1 at 0.4982 0.5012 0.9996
Mn ×1 at 0.8290 0.8289 0.6601
Sn ×1 at 0.9980 0.9998 0.9998
O ×1 at 0.5867 0.5891 0.6753
O ×1 at 0.9506 0.9084 0.3603
O ×1 at 0.0969 0.5967 0.6587
O ×1 at 0.0667 0.0505 0.1703
O ×1 at 0.2890 0.2874 0.5031
O ×1 at 0.2169 0.7032 0.0121
O ×1 at 0.2992 0.2195 0.0035
O ×1 at 0.4397 0.9420 0.3484
O ×1 at 0.3944 0.3680 0.8191
O ×1 at 0.6300 0.6094 0.1812
O ×1 at 0.5617 0.0614 0.6559
O ×1 at 0.6799 0.7795 0.9733
O ×1 at 0.7953 0.3096 0.0122
O ×1 at 0.7145 0.7087 0.4972
O ×1 at 0.9506 0.9292 0.8295
O ×1 at 0.9090 0.4064 0.3478
O ×1 at 0.0593 0.0762 0.6361
O ×1 at 0.3789 0.4448 0.3217
Volume 364.9 Å³ per formula unit, formation energy −85.06 eV per formula unit

Li2WP4O13
Space group P-1 (No. 2), 40 atoms in the conventional cell
Cell: a = 5.090 Å, b = 7.833 Å, c = 13.040 Å, α = 75.14 °, β = 89.27 °, γ = 80.28 °
Li ×2 at 0.4921 0.2763 0.9982
Li ×2 at 0.0675 0.3150 0.5194
P ×2 at 0.0516 0.8280 0.1273
P ×2 at 0.0111 0.8927 0.6442
P ×2 at 0.3209 0.5746 0.3209
P ×2 at 0.3537 0.6355 0.8059
W ×2 at 0.4795 0.0380 0.7568
O ×2 at 0.1053 0.6541 0.2292
O ×2 at 0.1419 0.7737 0.0310
O ×2 at 0.2894 0.0457 0.3492
O ×2 at 0.1600 0.0395 0.6597
O ×2 at 0.1911 0.5190 0.4228
O ×2 at 0.0754 0.7299 0.7529
O ×2 at 0.0867 0.8152 0.5545
O ×2 at 0.2520 0.1131 0.8699
O ×2 at 0.1955 0.9658 0.1555
O ×2 at 0.5182 0.2224 0.1609
O ×2 at 0.4785 0.4023 0.2925
O ×2 at 0.3407 0.4740 0.8902
O ×2 at 0.4848 0.2964 0.6822
Volume 247.5 Å³ per formula unit, formation energy −47.58 eV per formula unit

TiRuAs
Space group Ima2 (No. 46), 36 atoms in the conventional cell
Cell: a = 7.300 Å, b = 11.164 Å, c = 6.489 Å
Ti ×4 at 0.2500 0.7807 0.9742
Ti ×4 at 0.2500 0.5015 0.8338
Ti ×4 at 0.7500 0.6946 0.4585
As ×8 at 0.5041 0.6669 0.7539
As ×4 at 0.2500 0.9651 0.7473
Ru ×8 at 0.5402 0.8757 0.6280
Ru ×4 at 0.0000 0.0000 0.0022
Volume 44.1 Å³ per formula unit, formation energy −2.36 eV per formula unit

ZnMn10N8
Space group C2/m (No. 12), 38 atoms in the conventional cell
Cell: a = 14.897 Å, b = 4.080 Å, c = 6.605 Å, β = 105.92 °
Mn ×4 at 0.2236 0.0000 0.1405
Mn ×4 at 0.0444 0.0000 0.2276
Mn ×4 at 0.3181 0.0000 0.5862
Mn ×4 at 0.4063 0.0000 0.0425
Mn ×4 at 0.1416 0.0000 0.6904
Zn ×2 at 0.5000 0.0000 0.5000
N ×4 at 0.0952 0.0000 0.9466
N ×4 at 0.1799 0.0000 0.4182
N ×4 at 0.3574 0.0000 0.2983
N ×4 at 0.4505 0.0000 0.7733
Volume 193.0 Å³ per formula unit, formation energy −5.62 eV per formula unit

NiSO5
Space group C2/c (No. 15), 28 atoms in the conventional cell
Cell: a = 6.547 Å, b = 7.654 Å, c = 6.643 Å, β = 115.12 °
Ni ×4 at 0.0000 0.0000 0.0000
S ×4 at 0.5000 0.8306 0.7500
O ×4 at 0.5000 0.3999 0.7500
O ×8 at 0.6107 0.7192 0.6420
O ×8 at 0.6748 0.9391 0.9145
Volume 75.3 Å³ per formula unit, formation energy −7.09 eV per formula unit